## Crystal structures (calculated, machine-learned potential, ±0.7 kcal/mol per atom)

### Mo2WTe2Se2S2
Space group P3m1 (No. 156), 9 atoms in the conventional cell
Cell: a = 3.301 Å, c = 29.353 Å
Te ×1; neighbours 3 Mo at 2.68 Å, 6 Te at 3.30 Å
Te ×1; neighbours 3 Mo at 2.68 Å, 6 Te at 3.30 Å
Mo ×1; neighbours 6 Se at 2.52 Å
Mo ×1; neighbours 6 Te at 2.68 Å, 6 Mo at 3.30 Å
W ×1; neighbours 6 S at 2.44 Å
Se ×1; neighbours 3 Mo at 2.52 Å
Se ×1; neighbours 3 Mo at 2.53 Å
S ×1; neighbours 3 W at 2.44 Å
S ×1; neighbours 3 W at 2.44 Å
Volume 277.1 Å³ per formula unit, formation energy -121 kcal/mol

### MoWTeSe2S
Space group P3m1 (No. 156), 12 atoms in the conventional cell
Cell: a = 3.296 Å, c = 35.759 Å
Te ×1; neighbours 3 Mo at 2.68 Å, 6 Te at 3.30 Å
Te ×1; neighbours 3 Mo at 2.68 Å, 6 Te at 3.30 Å
Mo ×1; neighbours 6 Se at 2.52 Å
Mo ×1; neighbours 6 Te at 2.68 Å, 6 Mo at 3.30 Å
W ×1; neighbours 6 S at 2.44 Å
W ×1; neighbours 6 Se at 2.53 Å
Se ×1; neighbours 3 W at 2.53 Å
Se ×1; neighbours 3 Mo at 2.53 Å
Se ×1; neighbours 3 Mo at 2.52 Å
Se ×1; neighbours 3 W at 2.53 Å
S ×1; neighbours 3 W at 2.44 Å
S ×1; neighbours 3 W at 2.44 Å
Volume 168.2 Å³ per formula unit, formation energy -83 kcal/mol

### MoWTe2SeS
Space group P3m1 (No. 156), 12 atoms in the conventional cell
Cell: a = 3.360 Å, c = 35.985 Å
Te ×1; neighbours 3 W at 2.69 Å
Te ×1; neighbours 3 W at 2.69 Å
Te ×1; neighbours 3 W at 2.69 Å
Te ×1; neighbours 3 W at 2.69 Å
Mo ×1; neighbours 6 S at 2.45 Å
Mo ×1; neighbours 6 Se at 2.54 Å
W ×1; neighbours 6 Te at 2.69 Å, 6 W at 3.36 Å
W ×1; neighbours 6 Te at 2.69 Å, 6 W at 3.36 Å
Se ×1; neighbours 3 Mo at 2.54 Å
Se ×1; neighbours 3 Mo at 2.54 Å
S ×1; neighbours 3 Mo at 2.45 Å
S ×1; neighbours 3 Mo at 2.45 Å
Volume 175.9 Å³ per formula unit, formation energy -58 kcal/mol

### MoW2Te2Se2S2
Space group P3m1 (No. 156), 9 atoms in the conventional cell
Cell: a = 3.306 Å, c = 29.467 Å
Te ×1; neighbours 3 W at 2.69 Å, 6 Te at 3.31 Å
Te ×1; neighbours 3 W at 2.69 Å, 6 Te at 3.31 Å
Mo ×1; neighbours 6 Se at 2.53 Å
W ×1; neighbours 6 S at 2.44 Å
W ×1; neighbours 6 Te at 2.69 Å, 6 W at 3.31 Å
Se ×1; neighbours 3 Mo at 2.53 Å
Se ×1; neighbours 3 Mo at 2.53 Å
S ×1; neighbours 3 W at 2.44 Å
S ×1; neighbours 3 W at 2.44 Å
Volume 278.9 Å³ per formula unit, formation energy -107 kcal/mol

### MoWTeSe2S
Space group P3m1 (No. 156), 12 atoms in the conventional cell
Cell: a = 3.300 Å, c = 35.761 Å
Te ×1; neighbours 3 W at 2.69 Å, 6 Te at 3.30 Å
Te ×1; neighbours 3 W at 2.69 Å, 6 Te at 3.30 Å
Mo ×1; neighbours 6 S at 2.43 Å
Mo ×1; neighbours 6 Se at 2.52 Å
W ×1; neighbours 6 Se at 2.53 Å
W ×1; neighbours 6 Te at 2.69 Å, 6 W at 3.30 Å
Se ×1; neighbours 3 Mo at 2.52 Å
Se ×1; neighbours 3 W at 2.53 Å
Se ×1; neighbours 3 W at 2.53 Å
Se ×1; neighbours 3 Mo at 2.53 Å
S ×1; neighbours 3 Mo at 2.43 Å
S ×1; neighbours 3 Mo at 2.44 Å
Volume 168.7 Å³ per formula unit, formation energy -78 kcal/mol

### MoW3Te2Se4S2
Space group P3m1 (No. 156), 12 atoms in the conventional cell
Cell: a = 3.302 Å, c = 34.625 Å
Te ×1; neighbours 3 W at 2.68 Å, 6 Te at 3.30 Å
Te ×1; neighbours 3 W at 2.69 Å, 6 Te at 3.30 Å
Mo ×1; neighbours 6 S at 2.44 Å
W ×1; neighbours 6 Se at 2.53 Å
W ×1; neighbours 6 Se at 2.53 Å
W ×1; neighbours 6 Te at 2.68 Å, 6 W at 3.30 Å
Se ×1; neighbours 3 W at 2.53 Å
Se ×1; neighbours 3 W at 2.53 Å
Se ×1; neighbours 3 W at 2.53 Å
Se ×1; neighbours 3 W at 2.53 Å
S ×1; neighbours 3 Mo at 2.44 Å
S ×1; neighbours 3 Mo at 2.44 Å
Volume 327.0 Å³ per formula unit, formation energy -146 kcal/mol

### Mo3WTe4Se2S2
Space group P3m1 (No. 156), 12 atoms in the conventional cell
Cell: a = 3.353 Å, c = 36.875 Å
Te ×1; neighbours 3 Mo at 2.69 Å
Te ×1; neighbours 3 Mo at 2.69 Å
Te ×1; neighbours 3 Mo at 2.69 Å
Te ×1; neighbours 3 Mo at 2.69 Å
Mo ×1; neighbours 6 S at 2.45 Å
Mo ×1; neighbours 6 Te at 2.69 Å, 6 Mo at 3.35 Å
Mo ×1; neighbours 6 Te at 2.69 Å, 6 Mo at 3.35 Å
W ×1; neighbours 6 Se at 2.54 Å
Se ×1; neighbours 3 W at 2.54 Å
Se ×1; neighbours 3 W at 2.54 Å
S ×1; neighbours 3 Mo at 2.45 Å
S ×1; neighbours 3 Mo at 2.45 Å
Volume 359.0 Å³ per formula unit, formation energy -136 kcal/mol

### MoWTeSe2S
Space group P3m1 (No. 156), 12 atoms in the conventional cell
Cell: a = 3.298 Å, c = 34.631 Å
Te ×1; neighbours 3 Mo at 2.68 Å, 6 Te at 3.30 Å
Te ×1; neighbours 3 Mo at 2.68 Å, 6 Te at 3.30 Å
Mo ×1; neighbours 6 Te at 2.68 Å, 6 Mo at 3.30 Å
Mo ×1; neighbours 6 S at 2.43 Å
W ×1; neighbours 6 Se at 2.53 Å
W ×1; neighbours 6 Se at 2.53 Å
Se ×1; neighbours 3 W at 2.53 Å
Se ×1; neighbours 3 W at 2.53 Å
Se ×1; neighbours 3 W at 2.53 Å
Se ×1; neighbours 3 W at 2.53 Å
S ×1; neighbours 3 Mo at 2.43 Å
S ×1; neighbours 3 Mo at 2.43 Å
Volume 163.1 Å³ per formula unit, formation energy -80 kcal/mol


Mo3WTe2Se4S2
Space group P3m1 (No. 156), 12 atoms in the conventional cell
Cell: a = 3.298 Å, c = 35.759 Å
Te ×1 at 0.0000 0.0000 0.4147; neighbours 3 Mo at 2.68 Å, 6 Te at 3.30 Å
Te ×1 at 0.0000 0.0000 0.5203; neighbours 3 Mo at 2.68 Å, 6 Te at 3.30 Å
Mo ×1 at 0.6667 0.3333 0.1015; neighbours 6 S at 2.43 Å
Mo ×1 at 0.6667 0.3333 0.4675; neighbours 6 Te at 2.68 Å, 6 Mo at 3.30 Å
Mo ×1 at 0.0000 0.0000 0.6579; neighbours 6 Se at 2.52 Å
W ×1 at 0.0000 0.0000 0.2761; neighbours 6 Se at 2.53 Å
Se ×1 at 0.6667 0.3333 0.3227; neighbours 3 W at 2.53 Å
Se ×1 at 0.6667 0.3333 0.7042; neighbours 3 Mo at 2.52 Å
Se ×1 at 0.6667 0.3333 0.2296; neighbours 3 W at 2.53 Å
Se ×1 at 0.6667 0.3333 0.6114; neighbours 3 Mo at 2.53 Å
S ×1 at 0.0000 0.0000 0.0591; neighbours 3 Mo at 2.43 Å
S ×1 at 0.0000 0.0000 0.1439; neighbours 3 Mo at 2.44 Å
Volume 336.9 Å³ per formula unit, formation energy -169 kcal/mol

MoW3Te2Se2S4
Space group P3m1 (No. 156), 12 atoms in the conventional cell
Cell: a = 3.264 Å, c = 34.472 Å
Te ×1 at 0.3333 0.6667 0.7150; neighbours 3 W at 2.68 Å, 6 Te at 3.26 Å
Te ×1 at 0.3333 0.6667 0.6043; neighbours 3 W at 2.68 Å, 6 Te at 3.26 Å
Mo ×1 at 0.3333 0.6667 0.4612; neighbours 6 Se at 2.52 Å
W ×1 at 0.3333 0.6667 0.1028; neighbours 6 S at 2.43 Å
W ×1 at 0.6667 0.3333 0.2792; neighbours 6 S at 2.43 Å
W ×1 at 0.6667 0.3333 0.6597; neighbours 6 Te at 2.68 Å, 6 W at 3.26 Å
Se ×1 at 0.6667 0.3333 0.4127; neighbours 3 Mo at 2.52 Å
Se ×1 at 0.6667 0.3333 0.5096; neighbours 3 Mo at 2.52 Å
S ×1 at 0.3333 0.6667 0.3237; neighbours 3 W at 2.43 Å
S ×1 at 0.6667 0.3333 0.0584; neighbours 3 W at 2.43 Å
S ×1 at 0.6667 0.3333 0.1473; neighbours 3 W at 2.43 Å
S ×1 at 0.3333 0.6667 0.2348; neighbours 3 W at 2.43 Å
Volume 318.0 Å³ per formula unit, formation energy -164 kcal/mol

MoWTeSe2S
Space group P3m1 (No. 156), 12 atoms in the conventional cell
Cell: a = 3.297 Å, c = 34.692 Å
Te ×1 at 0.3333 0.6667 0.7101; neighbours 3 Mo at 2.68 Å, 6 Te at 3.30 Å
Te ×1 at 0.3333 0.6667 0.6015; neighbours 3 Mo at 2.68 Å, 6 Te at 3.30 Å
Mo ×1 at 0.3333 0.6667 0.0983; neighbours 6 Se at 2.52 Å
Mo ×1 at 0.6667 0.3333 0.6559; neighbours 6 Te at 2.68 Å, 6 Mo at 3.30 Å
W ×1 at 0.3333 0.6667 0.4646; neighbours 6 S at 2.44 Å
W ×1 at 0.6667 0.3333 0.2842; neighbours 6 Se at 2.53 Å
Se ×1 at 0.3333 0.6667 0.3322; neighbours 3 W at 2.53 Å
Se ×1 at 0.6667 0.3333 0.0505; neighbours 3 Mo at 2.52 Å
Se ×1 at 0.6667 0.3333 0.1461; neighbours 3 Mo at 2.53 Å
Se ×1 at 0.3333 0.6667 0.2362; neighbours 3 W at 2.53 Å
S ×1 at 0.6667 0.3333 0.4208; neighbours 3 W at 2.44 Å
S ×1 at 0.6667 0.3333 0.5085; neighbours 3 W at 2.44 Å
Volume 163.3 Å³ per formula unit, formation energy -82 kcal/mol

MoW3Te2Se2S4
Space group P3m1 (No. 156), 12 atoms in the conventional cell
Cell: a = 3.261 Å, c = 35.412 Å
Te ×1 at 0.0000 0.0000 0.4105; neighbours 3 Mo at 2.68 Å, 6 Te at 3.26 Å
Te ×1 at 0.0000 0.0000 0.5180; neighbours 3 Mo at 2.68 Å, 6 Te at 3.26 Å
Mo ×1 at 0.6667 0.3333 0.4643; neighbours 6 Te at 2.68 Å, 6 Mo at 3.26 Å
W ×1 at 0.6667 0.3333 0.1041; neighbours 6 S at 2.43 Å
W ×1 at 0.0000 0.0000 0.2757; neighbours 6 S at 2.43 Å
W ×1 at 0.0000 0.0000 0.6589; neighbours 6 Se at 2.52 Å
Se ×1 at 0.6667 0.3333 0.7062; neighbours 3 W at 2.52 Å
Se ×1 at 0.6667 0.3333 0.6114; neighbours 3 W at 2.52 Å
S ×1 at 0.6667 0.3333 0.3190; neighbours 3 W at 2.43 Å
S ×1 at 0.0000 0.0000 0.0608; neighbours 3 W at 2.43 Å
S ×1 at 0.0000 0.0000 0.1474; neighbours 3 W at 2.43 Å
S ×1 at 0.6667 0.3333 0.2324; neighbours 3 W at 2.43 Å
Volume 326.2 Å³ per formula unit, formation energy -171 kcal/mol

Mo3WTe2Se4S2
Space group P3m1 (No. 156), 12 atoms in the conventional cell
Cell: a = 3.298 Å, c = 35.677 Å
Te ×1 at 0.6667 0.3333 0.3342; neighbours 3 Mo at 2.68 Å, 6 Te at 3.30 Å
Te ×1 at 0.6667 0.3333 0.2283; neighbours 3 Mo at 2.68 Å, 6 Te at 3.30 Å
Mo ×1 at 0.6667 0.3333 0.0966; neighbours 6 S at 2.43 Å
Mo ×1 at 0.6667 0.3333 0.4721; neighbours 6 Se at 2.52 Å
Mo ×1 at 0.0000 0.0000 0.2812; neighbours 6 Te at 2.68 Å, 6 Mo at 3.30 Å
W ×1 at 0.0000 0.0000 0.6530; neighbours 6 Se at 2.53 Å
Se ×1 at 0.6667 0.3333 0.6996; neighbours 3 W at 2.53 Å
Se ×1 at 0.0000 0.0000 0.4256; neighbours 3 Mo at 2.53 Å
Se ×1 at 0.0000 0.0000 0.5186; neighbours 3 Mo at 2.52 Å
Se ×1 at 0.6667 0.3333 0.6063; neighbours 3 W at 2.53 Å
S ×1 at 0.0000 0.0000 0.0541; neighbours 3 Mo at 2.43 Å
S ×1 at 0.0000 0.0000 0.1391; neighbours 3 Mo at 2.44 Å
Volume 336.0 Å³ per formula unit, formation energy -170 kcal/mol

Mo2WTe2Se2S2
Space group P3m1 (No. 156), 9 atoms in the conventional cell
Cell: a = 3.304 Å, c = 29.526 Å
Te ×1 at 0.6667 0.3333 0.4078; neighbours 3 Mo at 2.68 Å, 6 Te at 3.30 Å
Te ×1 at 0.6667 0.3333 0.2801; neighbours 3 Mo at 2.68 Å, 6 Te at 3.30 Å
Mo ×1 at 0.6667 0.3333 0.1212; neighbours 6 S at 2.44 Å
Mo ×1 at 0.0000 0.0000 0.3440; neighbours 6 Te at 2.68 Å, 6 Mo at 3.30 Å
W ×1 at 0.6667 0.3333 0.5758; neighbours 6 Se at 2.53 Å
Se ×1 at 0.0000 0.0000 0.5194; neighbours 3 W at 2.53 Å
Se ×1 at 0.0000 0.0000 0.6320; neighbours 3 W at 2.53 Å
S ×1 at 0.0000 0.0000 0.0699; neighbours 3 Mo at 2.44 Å
S ×1 at 0.0000 0.0000 0.1726; neighbours 3 Mo at 2.44 Å
Volume 279.2 Å³ per formula unit, formation energy -117 kcal/mol

MoWTeSeS2
Space group P3m1 (No. 156), 12 atoms in the conventional cell
Cell: a = 3.266 Å, c = 35.553 Å
Te ×1 at 0.6667 0.3333 0.3356; neighbours 3 W at 2.68 Å, 6 Te at 3.27 Å
Te ×1 at 0.6667 0.3333 0.2282; neighbours 3 W at 2.68 Å, 6 Te at 3.27 Å
Mo ×1 at 0.6667 0.3333 0.0958; neighbours 6 S at 2.43 Å
Mo ×1 at 0.6667 0.3333 0.4743; neighbours 6 Se at 2.52 Å
W ×1 at 0.0000 0.0000 0.2819; neighbours 6 Te at 2.68 Å, 6 W at 3.27 Å
W ×1 at 0.0000 0.0000 0.6509; neighbours 6 S at 2.43 Å
Se ×1 at 0.0000 0.0000 0.4273; neighbours 3 Mo at 2.52 Å
Se ×1 at 0.0000 0.0000 0.5212; neighbours 3 Mo at 2.52 Å
S ×1 at 0.6667 0.3333 0.6939; neighbours 3 W at 2.43 Å
S ×1 at 0.0000 0.0000 0.0529; neighbours 3 Mo at 2.43 Å
S ×1 at 0.0000 0.0000 0.1388; neighbours 3 Mo at 2.43 Å
S ×1 at 0.6667 0.3333 0.6078; neighbours 3 W at 2.43 Å
Volume 164.3 Å³ per formula unit, formation energy -85 kcal/mol

MoW3Te4Se2S2
Space group P3m1 (No. 156), 12 atoms in the conventional cell
Cell: a = 3.356 Å, c = 35.824 Å
Te ×1 at 0.6667 0.3333 0.7126; neighbours 3 W at 2.69 Å
Te ×1 at 0.0000 0.0000 0.4084; neighbours 3 W at 2.69 Å
Te ×1 at 0.0000 0.0000 0.5128; neighbours 3 W at 2.69 Å
Te ×1 at 0.6667 0.3333 0.6082; neighbours 3 W at 2.69 Å
Mo ×1 at 0.6667 0.3333 0.1045; neighbours 6 Se at 2.54 Å
W ×1 at 0.6667 0.3333 0.4606; neighbours 6 Te at 2.69 Å, 6 W at 3.36 Å
W ×1 at 0.0000 0.0000 0.2774; neighbours 6 S at 2.45 Å
W ×1 at 0.0000 0.0000 0.6605; neighbours 6 Te at 2.69 Å, 6 W at 3.36 Å
Se ×1 at 0.0000 0.0000 0.0588; neighbours 3 Mo at 2.54 Å
Se ×1 at 0.0000 0.0000 0.1503; neighbours 3 Mo at 2.54 Å
S ×1 at 0.6667 0.3333 0.3194; neighbours 3 W at 2.45 Å
S ×1 at 0.6667 0.3333 0.2354; neighbours 3 W at 2.45 Å
Volume 349.4 Å³ per formula unit, formation energy -110 kcal/mol